Relaxed crystal structures (calculated, ±0.05 eV/atom)

### Cr3SbP6O24
Space group P1 (No. 1), 34 atoms in the conventional cell
Cell: a = 8.139 Å, b = 8.145 Å, c = 8.543 Å, α = 90.07 °, β = 118.09 °, γ = 119.77 °
Cr ×1 at 0.2892 0.1397 0.4348; neighbours 6 O at 1.84–1.93 Å
Cr ×1 at 0.7187 0.3604 0.0786; neighbours 6 O at 1.80–1.88 Å
Cr ×1 at 0.2829 0.6436 0.9195; neighbours 6 O at 1.81–1.91 Å
Sb ×1 at 0.7093 0.8552 0.5642; neighbours 6 O at 1.94–1.95 Å
P ×1 at 0.4944 0.4625 0.2441; neighbours 4 O at 1.50–1.55 Å
P ×1 at 0.2113 0.7461 0.2516; neighbours 4 O at 1.51–1.55 Å
P ×1 at 0.7843 0.0389 0.2474; neighbours 4 O at 1.50–1.55 Å
P ×1 at 0.2242 0.9656 0.7500; neighbours 4 O at 1.51–1.55 Å
P ×1 at 0.7843 0.2578 0.7462; neighbours 4 O at 1.50–1.55 Å
P ×1 at 0.4933 0.5266 0.7497; neighbours 4 O at 1.52–1.55 Å
O ×1 at 0.6226 0.5031 0.9365; neighbours 1 P at 1.52 Å, 1 Cr at 1.86 Å
O ×1 at 0.4322 0.1209 0.9322; neighbours 1 P at 1.51 Å, 1 Cr at 1.88 Å
O ×1 at 0.3251 0.3144 0.2837; neighbours 1 P at 1.50 Å, 1 Cr at 1.93 Å
O ×1 at 0.8011 0.3145 0.9277; neighbours 1 P at 1.54 Å, 1 Cr at 1.82 Å
O ×1 at 0.6251 0.3852 0.2253; neighbours 1 P at 1.54 Å, 1 Cr at 1.80 Å
O ×1 at 0.6836 0.6617 0.4031; neighbours 1 P at 1.55 Å, 1 Sb at 1.95 Å
O ×1 at 0.2753 0.9608 0.2885; neighbours 1 P at 1.54 Å, 1 Cr at 1.84 Å
O ×1 at 0.9878 0.6068 0.2313; neighbours 1 P at 1.51 Å, 1 Cr at 1.86 Å
O ×1 at 0.8521 0.2469 0.2328; neighbours 1 P at 1.53 Å, 1 Cr at 1.85 Å
O ×1 at 0.2574 0.9727 0.5896; neighbours 1 P at 1.51 Å, 1 Cr at 1.91 Å
O ×1 at 0.0340 0.9909 0.7147; neighbours 1 P at 1.55 Å, 1 Sb at 1.94 Å
O ×1 at 0.6029 0.2710 0.5850; neighbours 1 P at 1.53 Å, 1 Cr at 1.87 Å
O ×1 at 0.3836 0.7233 0.4170; neighbours 1 P at 1.55 Å, 1 Sb at 1.95 Å
O ×1 at 0.9809 0.0196 0.3035; neighbours 1 P at 1.53 Å, 1 Cr at 1.85 Å
O ×1 at 0.7385 0.0258 0.4058; neighbours 1 P at 1.55 Å, 1 Sb at 1.95 Å
O ×1 at 0.1532 0.7570 0.7705; neighbours 1 P at 1.54 Å, 1 Cr at 1.81 Å
O ×1 at 0.0046 0.3942 0.7636; neighbours 1 P at 1.50 Å, 1 Cr at 1.90 Å
O ×1 at 0.7261 0.0436 0.7215; neighbours 1 P at 1.55 Å, 1 Sb at 1.95 Å
O ×1 at 0.3228 0.3306 0.5941; neighbours 1 P at 1.52 Å, 1 Cr at 1.89 Å
O ×1 at 0.3683 0.6094 0.7635; neighbours 1 P at 1.52 Å, 1 Cr at 1.84 Å
O ×1 at 0.2003 0.6914 0.0763; neighbours 1 P at 1.51 Å, 1 Cr at 1.87 Å
O ×1 at 0.6768 0.6812 0.7178; neighbours 1 P at 1.55 Å, 1 Sb at 1.94 Å
O ×1 at 0.5797 0.8800 0.0672; neighbours 1 P at 1.50 Å, 1 Cr at 1.91 Å
O ×1 at 0.3743 0.4985 0.0625; neighbours 1 P at 1.52 Å, 1 Cr at 1.86 Å
Volume 412.7 Å³ per formula unit, formation energy -2.146 eV/atom

### CuV2O8
Space group P2/c (No. 13), 22 atoms in the conventional cell
Cell: a = 5.672 Å, b = 5.371 Å, c = 10.277 Å, β = 90.34 °
V ×4 at 0.2363 0.4504 0.6593; neighbours 4 O at 1.61–1.78 Å
Cu ×2 at 0.0000 0.0000 0.5000; neighbours 4 O at 1.77–1.82 Å
O ×2 at 0.0000 0.5818 0.7500; neighbours 2 V at 1.78 Å
O ×4 at 0.1717 0.1391 0.6315; neighbours 1 V at 1.74 Å, 1 Cu at 1.82 Å
O ×2 at 0.5000 0.4779 0.7500; neighbours 2 V at 1.76 Å
O ×4 at 0.2479 0.6052 0.5257; neighbours 1 V at 1.61 Å
O ×4 at 0.2325 0.0808 0.3947; neighbours 1 Cu at 1.77 Å
Volume 156.5 Å³ per formula unit, formation energy -1.168 eV/atom

### Sm2AgHg
Space group Fm-3m (No. 225), 16 atoms in the conventional cell
Cell: a = 7.396 Å
Sm ×8 at 0.7500 0.7500 0.2500; neighbours 4 Hg at 3.20 Å, 4 Ag at 3.20 Å, 6 Sm at 3.70 Å
Ag ×4 at 0.5000 0.5000 0.5000; neighbours 8 Sm at 3.20 Å
Hg ×4 at 0.5000 0.0000 0.5000; neighbours 8 Sm at 3.20 Å
Volume 101.1 Å³ per formula unit, formation energy -0.460 eV/atom
Same arrangement of atoms: Y2CuGa, Gd2ZnAl, Dy2HgTl, Sr2AgBi